# Relaxed crystal structures (calculated, ±0.04 eV/atom)

### K2UC2NSeSO8
Space group P2_1/c (No. 14), 64 atoms in the conventional cell
Cell: a = 11.663 Å, b = 7.074 Å, c = 13.679 Å, β = 93.72 °
K ×4 at 0.4544 0.6472 0.3552; neighbours 8 O at 2.67–3.48 Å, 1 N at 3.13 Å
K ×4 at 0.1636 0.9300 0.1398; neighbours 5 O at 2.60–3.04 Å, 2 S at 3.18 Å, 1 N at 3.47 Å
U ×4 at 0.7499 0.6476 0.0415; neighbours 6 O at 1.78–2.46 Å, 1 N at 2.44 Å
C ×4 at 0.1448 0.5622 0.3574; neighbours 1 N at 1.18 Å, 1 S at 1.62 Å
C ×4 at 0.0260 0.5900 0.0228; neighbours 2 O at 1.25 Å, 1 C at 1.53 Å
Se ×4 at 0.4462 0.6773 0.0998; neighbours 4 O at 1.61–1.66 Å
S ×4 at 0.0447 0.6886 0.3021; neighbours 1 C at 1.62 Å, 2 K at 3.18 Å
N ×4 at 0.7825 0.9696 0.1015; neighbours 1 C at 1.18 Å, 1 U at 2.44 Å, 2 K at 3.13–3.47 Å
O ×4 at 0.2391 0.0551 0.3376; neighbours 1 U at 1.78 Å, 1 K at 2.93 Å
O ×4 at 0.3814 0.8453 0.1541; neighbours 1 Se at 1.62 Å, 3 K at 2.60–3.15 Å
O ×4 at 0.2605 0.2584 0.0795; neighbours 1 U at 1.78 Å, 2 K at 2.73–3.48 Å
O ×4 at 0.5632 0.7723 0.0566; neighbours 1 Se at 1.66 Å, 1 U at 2.37 Å, 2 K at 2.93–3.01 Å
O ×4 at 0.1333 0.6026 0.0271; neighbours 1 C at 1.25 Å, 1 U at 2.46 Å, 1 K at 2.79 Å
O ×4 at 0.3701 0.6098 0.9993; neighbours 1 Se at 1.66 Å, 1 U at 2.34 Å, 1 K at 2.84 Å
O ×4 at 0.0426 0.2101 0.4476; neighbours 1 C at 1.25 Å, 1 U at 2.45 Å, 1 K at 3.04 Å
O ×4 at 0.4762 0.5017 0.1720; neighbours 1 Se at 1.61 Å, 2 K at 2.67–2.74 Å
Volume 281.5 Å³ per formula unit, formation energy -1.628 eV/atom

### K2TcC2NS4O4
Space group P2_1/c (No. 14), 56 atoms in the conventional cell
Cell: a = 7.480 Å, b = 15.804 Å, c = 11.385 Å, β = 125.28 °
K ×4 at 0.8355 0.3188 0.5576; neighbours 3 O at 2.69–2.78 Å, 1 N at 2.92 Å, 3 S at 3.23–3.33 Å
K ×4 at 0.1387 0.5446 0.8715; neighbours 4 O at 2.77–2.89 Å, 3 S at 3.24–3.90 Å, 1 N at 3.44 Å
Tc ×4 at 0.4836 0.3132 0.7320; neighbours 1 N at 1.62 Å, 3 S at 2.38–2.40 Å
C ×4 at 0.4769 0.4961 0.6519; neighbours 1 O at 1.20 Å, 2 S at 1.77–1.84 Å
C ×4 at 0.4565 0.1365 0.6200; neighbours 1 O at 1.21 Å, 2 S at 1.78–1.81 Å
S ×4 at 0.7011 0.4254 0.7387; neighbours 1 C at 1.77 Å, 1 Tc at 2.38 Å, 3 K at 3.24–3.90 Å
S ×4 at 0.2411 0.4270 0.5946; neighbours 1 O at 1.53 Å, 1 C at 1.84 Å, 1 Tc at 2.39 Å
S ×4 at 0.6924 0.2019 0.7225; neighbours 1 C at 1.78 Å, 1 Tc at 2.40 Å, 3 K at 3.23–3.33 Å
S ×4 at 0.2331 0.2092 0.5614; neighbours 1 O at 1.53 Å, 1 C at 1.81 Å
N ×4 at 0.5015 0.3084 0.8807; neighbours 1 Tc at 1.62 Å, 2 K at 2.92–3.44 Å
O ×4 at 0.4734 0.5702 0.6273; neighbours 1 C at 1.20 Å, 1 K at 2.69 Å
O ×4 at 0.4445 0.0632 0.5871; neighbours 1 C at 1.21 Å, 2 K at 2.77–2.89 Å
O ×4 at 0.0983 0.4585 0.6416; neighbours 1 S at 1.53 Å, 2 K at 2.74–2.81 Å
O ×4 at 0.0432 0.1720 0.5597; neighbours 1 S at 1.53 Å, 2 K at 2.78 Å
Volume 274.7 Å³ per formula unit, formation energy -0.750 eV/atom

### K3TcC4N4O2
Space group P-1 (No. 2), 14 atoms in the conventional cell
Cell: a = 6.229 Å, b = 6.931 Å, c = 7.402 Å, α = 108.63 °, β = 109.70 °, γ = 104.14 °
K ×1 at 0.5000 0.0000 0.0000; neighbours 2 O at 2.80 Å, 4 N at 2.82–2.85 Å
K ×2 at 0.9582 0.6650 0.3027; neighbours 5 N at 2.77–3.59 Å, 2 O at 2.78–2.81 Å
Tc ×1 at 0.5000 0.5000 0.5000; neighbours 2 O at 1.77 Å, 4 C at 2.13 Å
C ×2 at 0.3997 0.6003 0.2498; neighbours 1 N at 1.17 Å, 1 Tc at 2.13 Å
C ×2 at 0.8290 0.7975 0.6755; neighbours 1 N at 1.17 Å, 1 Tc at 2.14 Å
N ×2 at 0.3451 0.6618 0.1180; neighbours 1 C at 1.17 Å, 4 K at 2.80–3.59 Å
N ×2 at 0.0120 0.9531 0.7502; neighbours 1 C at 1.17 Å, 3 K at 2.77–3.13 Å
O ×2 at 0.3365 0.6353 0.6106; neighbours 1 Tc at 1.77 Å, 3 K at 2.78–2.81 Å
Volume 262.0 Å³ per formula unit, formation energy -0.571 eV/atom

### K2PtC4N4S4
Space group P2_1/c (No. 14), 30 atoms in the conventional cell
Cell: a = 4.026 Å, b = 14.181 Å, c = 11.481 Å, β = 99.00 °
K ×4 at 0.9901 0.7820 0.9997; neighbours 4 N at 2.91–3.08 Å, 4 S at 3.28–3.32 Å
Pt ×2 at 0.5000 0.0000 0.0000; neighbours 4 N at 1.98 Å
C ×4 at 0.4842 0.6160 0.7222; neighbours 1 N at 1.19 Å, 1 S at 1.60 Å
C ×4 at 0.4966 0.8848 0.7762; neighbours 1 N at 1.19 Å, 1 S at 1.60 Å
S ×4 at 0.4290 0.6391 0.8545; neighbours 1 C at 1.60 Å, 2 K at 3.29–3.31 Å
S ×4 at 0.5455 0.8620 0.6432; neighbours 1 C at 1.60 Å, 2 K at 3.28–3.32 Å
N ×4 at 0.5185 0.5984 0.6238; neighbours 1 C at 1.19 Å, 1 Pt at 1.98 Å, 2 K at 2.91–3.06 Å
N ×4 at 0.5336 0.0978 0.1250; neighbours 1 C at 1.19 Å, 1 Pt at 1.99 Å, 2 K at 2.91–3.08 Å
Volume 323.7 Å³ per formula unit, formation energy -0.062 eV/atom